Crystal structure (computed, ±0.7 kcal/mol per atom)

### Ca2Co2O5
Space group Pbam (No. 55), 18 atoms in the conventional cell
Cell: a = 5.220 Å, b = 9.679 Å, c = 4.061 Å
Ca ×4 at 0.7245 0.8769 0.0000; neighbours 8 O at 2.34–2.70 Å
Co ×4 at 0.7473 0.6337 0.5000; neighbours 5 O at 1.81–2.03 Å
O ×2 at 0.0000 0.5000 0.5000; neighbours 2 Co at 1.85 Å, 4 Ca at 2.63 Å
O ×4 at 0.5855 0.3129 0.5000; neighbours 2 Co at 1.81–1.94 Å, 2 Ca at 2.34 Å
O ×4 at 0.7583 0.1230 0.0000; neighbours 2 Co at 2.03 Å, 4 Ca at 2.39–2.70 Å
Volume 102.6 Å³ per formula unit, formation energy -431 kcal/mol